Crystal structures (computed, machine-learned potential, ±5 kJ/mol per atom)

Sr3SbN3
Space group P-3 (No. 147), 14 atoms in the conventional cell
Cell: a = 7.647 Å, c = 5.587 Å
Sr ×6 at 0.9140 0.6424 0.7327
Sb ×2 at 0.6667 0.3333 0.1519
N ×6 at 0.9049 0.6065 0.2662
Volume 141.5 Å³ per formula unit, formation energy -409 kJ/mol
Same arrangement of atoms: Sr3BiN3

Sr3SbN
Space group Pm-3m (No. 221), 5 atoms in the conventional cell
Cell: a = 5.152 Å
Sr ×3 at 0.0000 0.5000 0.0000
Sb ×1 at 0.5000 0.5000 0.5000
N ×1 at 0.0000 0.0000 0.0000
Volume 136.8 Å³ per formula unit, formation energy -523 kJ/mol
Same arrangement of atoms: CsHgBr3, AgSiO3, AgBeO3, BaPuO3

SrSb2N4
Space group P6_3 (No. 173), 168 atoms in the conventional cell
Cell: a = 19.414 Å, c = 8.746 Å
Sr ×2 at 0.0000 0.0000 0.3352
Sr ×6 at 0.3292 0.1562 0.3070
Sr ×6 at 0.1285 0.3308 0.3078
Sr ×2 at 0.6667 0.3333 0.3149
Sr ×2 at 0.6667 0.3333 0.8072
Sr ×6 at 0.4777 0.4714 0.8223
Sb ×6 at 0.9852 0.1495 0.6044
Sb ×6 at 0.1608 0.1764 0.5007
Sb ×6 at 0.3402 0.3390 0.5205
Sb ×6 at 0.3241 0.3224 0.1125
Sb ×6 at 0.5036 0.3412 0.1346
Sb ×6 at 0.5185 0.3577 0.5320
Sb ×6 at 0.3085 0.4856 0.1399
Sb ×6 at 0.3248 0.5023 0.5320
N ×6 at 0.6045 0.3814 0.0206
N ×6 at 0.2024 0.1046 0.4615
N ×6 at 0.0577 0.1057 0.6006
N ×6 at 0.2615 0.2114 0.0432
N ×6 at 0.2358 0.2727 0.6213
N ×6 at 0.5598 0.2830 0.5530
N ×6 at 0.1327 0.2025 0.3013
N ×6 at 0.4123 0.3106 0.6244
N ×6 at 0.3929 0.4541 0.5661
N ×6 at 0.4273 0.3581 0.0102
N ×6 at 0.5419 0.4046 0.3252
N ×6 at 0.2696 0.3799 0.0419
N ×6 at 0.8802 0.4243 0.6544
N ×6 at 0.2620 0.4572 0.3458
N ×6 at 0.3449 0.3009 0.3190
N ×6 at 0.2409 0.4708 0.6890
Volume 118.9 Å³ per formula unit, formation energy 63 kJ/mol

---

Crystal structures (±1.5 kcal/mol per atom)

Sr3Sb2N4
Space group Pnna (No. 52), 36 atoms in the conventional cell
Cell: a = 6.966 Å, b = 10.791 Å, c = 10.146 Å
Sr ×8 at 0.4842 0.6861 0.9131; neighbours 5 N at 2.43–3.45 Å, 1 Sb at 3.13 Å
Sr ×4 at 0.7500 0.0000 0.9281; neighbours 4 N at 2.51–2.75 Å, 1 Sb at 3.16 Å
Sb ×4 at 0.7500 0.0000 0.2394; neighbours 4 N at 1.95–2.04 Å, 3 Sr at 3.13–3.16 Å
Sb ×4 at 0.4573 0.7500 0.2500; neighbours 2 N at 2.14 Å
N ×8 at 0.9395 0.9030 0.1429; neighbours 1 Sb at 1.95 Å, 4 Sr at 2.43–2.92 Å
N ×8 at 0.6230 0.8773 0.3657; neighbours 2 Sb at 2.04–2.14 Å, 3 Sr at 2.54–3.45 Å
Volume 190.7 Å³ per formula unit, formation energy -80 kcal/mol

Sr2SbN3
Space group Cmce (No. 64), 48 atoms in the conventional cell
Cell: a = 5.834 Å, b = 11.551 Å, c = 12.328 Å
Sr ×8 at 0.5000 0.0390 0.8553; neighbours 7 N at 2.53–3.24 Å
Sr ×8 at 0.5000 0.8666 0.5751; neighbours 7 N at 2.57–2.98 Å
Sb ×8 at 0.5000 0.2465 0.6598; neighbours 4 N at 1.97–2.00 Å
N ×8 at 0.2500 0.8155 0.7500; neighbours 2 Sb at 2.00 Å, 4 Sr at 2.67–3.24 Å
N ×8 at 0.5000 0.0771 0.6418; neighbours 1 Sb at 1.97 Å, 5 Sr at 2.57–2.95 Å
N ×8 at 0.5000 0.1538 0.0299; neighbours 1 Sb at 1.97 Å, 5 Sr at 2.53–2.98 Å
Volume 103.9 Å³ per formula unit, formation energy -70 kcal/mol

Sb4Te3N2
Space group Pnma (No. 62), 36 atoms in the conventional cell
Cell: a = 7.477 Å, b = 10.592 Å, c = 11.254 Å
Sb ×4 at 0.0941 0.7500 0.8263; neighbours 2 N at 2.25 Å, 2 Te at 3.01 Å
Sb ×4 at 0.2619 0.7500 0.4766; neighbours 2 N at 2.14 Å, 1 Te at 2.77 Å
Sb ×8 at 0.1527 0.9473 0.0985; neighbours 2 N at 2.13–2.26 Å, 3 Te at 3.05–3.19 Å
Te ×4 at 0.4428 0.7500 0.2615; neighbours 3 Sb at 2.77–3.05 Å
Te ×8 at 0.1209 0.0520 0.3585; neighbours 3 Sb at 3.01–3.19 Å
N ×8 at 0.0400 0.1220 0.0416; neighbours 4 Sb at 2.13–2.26 Å
Volume 222.8 Å³ per formula unit, formation energy 48 kcal/mol

U2SbN2
Space group I4/mmm (No. 139), 10 atoms in the conventional cell
Cell: a = 3.869 Å, c = 12.232 Å
U ×4 at 0.0000 0.0000 0.3435; neighbours 4 N at 2.25 Å, 4 Sb at 3.34 Å
Sb ×2 at 0.0000 0.0000 0.0000; neighbours 8 U at 3.34 Å
N ×4 at 0.0000 0.5000 0.2500; neighbours 4 U at 2.25 Å
Volume 91.6 Å³ per formula unit, formation energy -162 kcal/mol

Zn3SbN3
Space group Cm (No. 8), 14 atoms in the conventional cell
Cell: a = 6.792 Å, b = 6.556 Å, c = 5.588 Å, β = 125.45 °
Zn ×2 at 0.1378 0.5000 0.1120; neighbours 3 N at 1.95–1.97 Å
Zn ×4 at 0.0373 0.2773 0.5216; neighbours 3 N at 1.97–2.01 Å
Sb ×2 at 0.5602 0.5000 0.0058; neighbours 3 N at 2.02–2.04 Å
N ×4 at 0.1766 0.7658 0.2994; neighbours 3 Zn at 1.97–2.01 Å, 1 Sb at 2.04 Å
N ×2 at 0.2001 0.5000 0.8122; neighbours 3 Zn at 1.95–1.98 Å, 1 Sb at 2.02 Å
Volume 101.4 Å³ per formula unit, formation energy 3 kcal/mol

Sc39N34
Space group P-3m1 (No. 164), 73 atoms in the conventional cell
Cell: a = 3.181 Å, c = 101.469 Å
Sc ×2 at 0.0000 0.0000 0.8845; neighbours 3 N at 2.17 Å
Sc ×2 at 0.6667 0.3333 0.9091; neighbours 6 N at 2.27 Å
Sc ×2 at 0.3333 0.6667 0.9336; neighbours 3 N at 2.17 Å
Sc ×2 at 0.0000 0.0000 0.9618; neighbours 3 N at 2.21 Å
Sc ×2 at 0.6667 0.3333 0.9860; neighbours 3 N at 2.21 Å
Sc ×2 at 0.6667 0.3333 0.1438; neighbours 3 N at 2.16 Å
Sc ×2 at 0.3333 0.6667 0.1690; neighbours 6 N at 2.20–2.32 Å
Sc ×2 at 0.0000 0.0000 0.1942; neighbours 6 N at 2.22–2.28 Å
Sc ×2 at 0.6667 0.3333 0.2196; neighbours 6 N at 2.23–2.27 Å
Sc ×2 at 0.3333 0.6667 0.2450; neighbours 6 N at 2.23–2.26 Å
Sc ×2 at 0.0000 0.0000 0.2705; neighbours 6 N at 2.24–2.26 Å
Sc ×2 at 0.6667 0.3333 0.2960; neighbours 6 N at 2.24–2.26 Å
Sc ×2 at 0.3333 0.6667 0.3215; neighbours 6 N at 2.24 Å
Sc ×2 at 0.0000 0.0000 0.3470; neighbours 6 N at 2.24 Å
Sc ×2 at 0.6667 0.3333 0.3725; neighbours 6 N at 2.24 Å
Sc ×2 at 0.3333 0.6667 0.3980; neighbours 6 N at 2.24 Å
Sc ×2 at 0.0000 0.0000 0.4235; neighbours 6 N at 2.25 Å
Sc ×2 at 0.6667 0.3333 0.4490; neighbours 6 N at 2.25 Å
Sc ×2 at 0.3333 0.6667 0.4745; neighbours 6 N at 2.25 Å
Sc ×1 at 0.0000 0.0000 0.5000; neighbours 6 N at 2.25 Å
N ×2 at 0.3333 0.6667 0.8959; neighbours 6 Sc at 2.17–2.27 Å
N ×2 at 0.0000 0.0000 0.9222; neighbours 6 Sc at 2.17–2.27 Å
N ×2 at 0.3333 0.6667 0.9739; neighbours 6 Sc at 2.21 Å
N ×2 at 0.0000 0.0000 0.1551; neighbours 6 Sc at 2.16–2.32 Å
N ×2 at 0.3333 0.6667 0.2065; neighbours 6 Sc at 2.22–2.27 Å
N ×2 at 0.6667 0.3333 0.1809; neighbours 6 Sc at 2.20–2.28 Å
N ×2 at 0.0000 0.0000 0.2321; neighbours 6 Sc at 2.23–2.26 Å
N ×2 at 0.6667 0.3333 0.2576; neighbours 6 Sc at 2.23–2.26 Å
N ×2 at 0.3333 0.6667 0.2831; neighbours 6 Sc at 2.24–2.26 Å
N ×2 at 0.0000 0.0000 0.3086; neighbours 6 Sc at 2.24 Å
N ×2 at 0.6667 0.3333 0.3341; neighbours 6 Sc at 2.24 Å
N ×2 at 0.3333 0.6667 0.3597; neighbours 6 Sc at 2.24 Å
N ×2 at 0.0000 0.0000 0.3852; neighbours 6 Sc at 2.24 Å
N ×2 at 0.6667 0.3333 0.4107; neighbours 6 Sc at 2.24 Å
N ×2 at 0.3333 0.6667 0.4362; neighbours 6 Sc at 2.25 Å
N ×2 at 0.0000 0.0000 0.4617; neighbours 6 Sc at 2.25 Å
N ×2 at 0.6667 0.3333 0.4872; neighbours 6 Sc at 2.25 Å
Volume 889.2 Å³ per formula unit, formation energy -3334 kcal/mol

Sc3Si6N11
Space group P4bm (No. 100), 40 atoms in the conventional cell
Cell: a = 9.667 Å, c = 4.805 Å
Sc ×4 at 0.8116 0.3116 0.9595; neighbours 8 N at 2.15–3.00 Å, 1 Si at 2.64 Å
Sc ×2 at 0.0000 0.0000 0.9613; neighbours 8 N at 2.37–2.46 Å
Si ×8 at 0.9186 0.7937 0.5323; neighbours 4 N at 1.69–1.72 Å
Si ×4 at 0.3794 0.8794 0.0479; neighbours 4 N at 1.66–1.74 Å, 1 Sc at 2.64 Å
N ×8 at 0.8174 0.9222 0.6702; neighbours 2 Si at 1.69–1.71 Å, 2 Sc at 2.15–2.37 Å
N ×8 at 0.9143 0.7852 0.1761; neighbours 2 Si at 1.71–1.74 Å, 3 Sc at 2.43–3.00 Å
N ×4 at 0.3467 0.8467 0.6980; neighbours 3 Si at 1.72–1.74 Å, 1 Sc at 2.50 Å
N ×2 at 0.0000 0.5000 0.0823; neighbours 2 Si at 1.66 Å, 2 Sc at 2.64 Å
Volume 224.5 Å³ per formula unit, formation energy -623 kcal/mol

Sr3Sc2N4
Space group C2/c (No. 15), 36 atoms in the conventional cell
Cell: a = 11.290 Å, b = 9.187 Å, c = 6.065 Å, β = 92.45 °
Sr ×8 at 0.6134 0.3588 0.0562; neighbours 6 N at 2.66–3.31 Å
Sr ×4 at 0.5000 0.1076 0.7500; neighbours 6 N at 2.65–2.77 Å
Sc ×8 at 0.2946 0.8838 0.5927; neighbours 4 N at 2.09–2.19 Å
N ×8 at 0.6186 0.3159 0.5151; neighbours 2 Sc at 2.12–2.19 Å, 5 Sr at 2.67–3.31 Å
N ×8 at 0.3368 0.9244 0.9263; neighbours 2 Sc at 2.09 Å, 4 Sr at 2.65–2.75 Å
Volume 157.1 Å³ per formula unit, formation energy -243 kcal/mol